## Isostructural Rb2NaYE6, E = Cl, Br and I, Fm-3m (No. 225) (computed, from a machine-learned potential, ±0.03 eV/atom)

{"compound": "Rb2NaYCl6", "a (Å)": "10.534", "E–Y distance (Å)": "2.60", "formation energy from the elements (eV/atom)": "-2.445"}
{"compound": "Rb2NaYBr6", "a (Å)": "11.124", "E–Y distance (Å)": "2.75", "formation energy from the elements (eV/atom)": "-2.059"}
{"compound": "Rb2NaYI6", "a (Å)": "12.024", "E–Y distance (Å)": "2.97", "formation energy from the elements (eV/atom)": "-1.615"}